Crystal structures of AuGa3 (calculated, ±3 kJ/mol)

a) I4/mmm, 69.2 Å³ per formula unit, energy above the lowest 43.8 kJ/mol; a = 4.166 Å, c = 7.975 Å
   Ga (0.500, 0.000, 0.750): 4 Au at 2.88 Å, 8 Ga at 2.88–2.95 Å
   Ga (0.000, 0.000, 0.500): 8 Ga at 2.88 Å, 4 Au at 2.95 Å
   Au (0.500, 0.500, 0.500): 12 Ga at 2.88–2.95 Å
b) P2_1/m, 71.4 Å³ per formula unit, energy above the lowest 0.0 kJ/mol; a = 5.068 Å, b = 4.020 Å, c = 7.337 Å, β = 107.2 °
   Ga (0.857, 0.750, 0.082): 4 Ga at 2.51–2.94 Å, 3 Au at 2.65–2.69 Å
   Ga (0.461, 0.750, 0.222): 5 Ga at 2.51–2.94 Å, 2 Au at 2.64 Å
   Ga (0.227, 0.750, 0.543): 4 Au at 2.65–2.98 Å, 5 Ga at 2.81–2.98 Å
   Au (0.161, 0.250, 0.282): 9 Ga at 2.64–2.98 Å
c) Fm-3m, 70.7 Å³ per formula unit, energy above the lowest 50.8 kJ/mol; a = 6.565 Å
   Ga (0.750, 0.750, 0.250): 4 Ga at 2.84 Å, 4 Au at 2.84 Å
   Ga (0.000, 0.000, 0.500): 8 Ga at 2.84 Å
   Au (0.500, 0.500, 0.000): 8 Ga at 2.84 Å

Crystal structures of AuHg3 (±0.6 kcal/mol)

A) Pm-3m, 79.6 Å³ per formula unit, relative energy 3.5 kcal/mol
   Hg: 4 Au at 3.04 Å, 8 Hg at 3.04 Å
   Au: 12 Hg at 3.04 Å

B) P6_3/mmc, 81.6 Å³ per formula unit, relative energy 0.0 kcal/mol
   Hg: 8 Hg at 2.87–3.29 Å, 4 Au at 2.89–3.28 Å
   Au: 12 Hg at 2.89–3.28 Å

Crystal structures of AuN (±7 meV/atom)

a) F-43m, 29.4 Å³ per formula unit, relative energy 157 meV/atom
   Au: 4 N at 2.12 Å
   N: 4 Au at 2.12 Å

b) Fm-3m, 24.2 Å³ per formula unit, relative energy 0 meV/atom
   Au: 6 N at 2.30 Å
   N: 6 Au at 2.30 Å

Crystal structures of AuN2Br3 (±0.9 kcal/mol)

A) Cm, 156.7 Å³ per formula unit, energy above the lowest 32.5 kcal/mol; a = 7.819 Å, b = 6.499 Å, c = 6.620 Å, β = 111.3 °
   Au (0.991, 0.000, 0.991): 2 N at 1.93–2.10 Å, 2 Br at 2.42 Å
   Br (0.547, 0.000, 0.541): 1 N at 1.73 Å
   Br (0.232, 0.000, 0.840): 1 Au at 2.43 Å
   Br (0.770, 0.000, 0.170): 1 Au at 2.42 Å
   N (0.178, 0.000, 0.276): 1 Au at 1.93 Å
   N (0.782, 0.000, 0.682): 1 Br at 1.73 Å, 1 Au at 2.10 Å
B) C2/m, 139.8 Å³ per formula unit, energy above the lowest 0.0 kcal/mol; a = 9.080 Å, b = 6.872 Å, c = 5.682 Å, β = 127.9 °
   Au (0.500, 0.500, 0.000): 2 N at 1.91 Å
   Br (0.000, 0.500, 0.500): 2 N at 2.10 Å
   Br (0.252, 0.500, 0.271): 1 N at 1.84 Å
   N (0.266, 0.500, 0.608): 2 Br at 1.84–2.10 Å, 1 Au at 1.91 Å